# Bond lengths by coordination number (calculated, from a machine-learned potential)

| bond | neighbours | average length, median (Å) | average length, middle 80% (Å) | crystals | example |
| --- | --- | --- | --- | --- | --- |
| In–O | 3 | 2.21 | 2.08–2.42 | 4 | Na21In5O15 |
| In–O | 4 | 2.07 | 2.03–2.88 | 39 | BaCeInSbO6 |
| In–O | 5 | 2.11 | 2.08–2.17 | 46 | Sr4MgIn2Sb2O12 |
| In–O | 6 | 2.14 | 2.10–2.18 | 842 | Na2In3NbP4S2O24 |
| In–O | 7 | 2.23 | 2.20–2.29 | 12 | InH4CSeO7 |
| In–O | 8 | 2.27 | 2.23–2.67 | 18 | BaCu6InO8 |
| In–O | 12 | 2.84 | 2.77–2.90 | 39 | SrInGaWO6 |


bond: In(III)–O, In(III)–O, In(III)–O
neighbours: 4, 5, 6
average length, median (Å): 2.07, 2.10, 2.15
average length, middle 80% (Å): 2.04–2.08, 2.07–2.17, 2.11–2.20
crystals: 24, 16, 147
example: Sr2In2O5, Ba8In6O17, SrIn2O4


- In(III)–F: neighbours 6, average length, median 2.06 Å, average length, middle 80% 2.05–2.07 Å, crystals 39, example K2NaInF6
- In(III)–F: neighbours 7, average length, median 2.12 Å, average length, middle 80% 2.11–2.16 Å, crystals 6, example Rb2In3F11


| bond | neighbours | average length, median (Å) | average length, middle 80% (Å) | crystals | example |
| --- | --- | --- | --- | --- | --- |
| Ir(V)–O | 6 | 1.96 | 1.95–1.98 | 38 | Ba2LaIrO6 |


bond  neighbours  average length, median (Å)  average length, middle 80% (Å)  crystals  example
Ir–O  4           1.92                        1.91–2.06                       15        Ba6CaIrNb2Cl2O12
Ir–O  6           1.99                        1.94–2.04                       214       CaIrO3


bond,neighbours,"average length, median (Å)","average length, middle 80% (Å)",crystals,example
P(V)–S,4,2.04,2.03–2.05,86,Ba3Gd2P4S16